## Crystal structures of BaSe2O6 (calculated, from a machine-learned potential, ±7 meV/atom)

a) P1, 144.3 Å³ per formula unit, energy above the lowest 5 meV/atom; a = 5.479 Å, b = 7.892 Å, c = 7.918 Å, α = 64.5 °, β = 88.9 °, γ = 70.7 °
   Ba: 10 to 11 O at 2.67–3.34 Å
   Se: 1 to 2 O at 1.67–1.83 Å, 1 to 3 Se at 2.53–2.83 Å
   O: 0 to 1 O at 1.22–1.45 Å, 1 to 3 Ba at 2.67–3.34 Å, 0 to 1 Se at 1.67–1.83 Å

b) P-1, 169.0 Å³ per formula unit, energy above the lowest 0 meV/atom; a = 4.862 Å, b = 7.118 Å, c = 10.727 Å, α = 102.7 °, β = 97.1 °, γ = 107.5 °
   Ba: 9 O at 2.62–3.30 Å
   Se: 1 to 2 O at 1.68–1.81 Å, 1 to 2 Se at 2.39–2.75 Å
   O: 0 to 1 O at 1.21–1.48 Å, 0 to 3 Ba at 2.62–3.30 Å, 0 to 1 Se at 1.68–1.81 Å